## Crystal structures (computed, ±0.7 kcal/mol per atom)

Li3Pr3Te2O12
Space group Ia-3d (No. 230), 160 atoms in the conventional cell
Cell: a = 12.539 Å
Li ×24 at 0.8750 0.5000 0.7500
Pr ×24 at 0.6250 0.5000 0.7500
Te ×16 at 0.5000 0.5000 0.5000
O ×96 at 0.6074 0.7002 0.7776
Volume 246.4 Å³ per formula unit, formation energy -1196 kcal/mol
Same arrangement of atoms: Mg3Al2Si3O12, Li3La3Mo2O12, Sr3Tm2Ge3O12, Li3Tb3Te2O12

---

CNO2
Space group C2/c (No. 15), 128 atoms in the conventional cell
Cell: a = 12.901 Å, b = 8.519 Å, c = 13.414 Å, β = 99.83 °
C ×8 at 0.9084 0.8586 0.1843
C ×8 at 0.9941 0.7277 0.1911
C ×8 at 0.9185 0.8560 0.3018
C ×8 at 0.9955 0.9871 0.1915
N ×8 at 0.9918 0.5826 0.1314
N ×8 at 0.3076 0.3616 0.1142
N ×8 at 0.0177 0.1301 0.3707
N ×8 at 0.3267 0.3563 0.3535
O ×8 at 0.2423 0.2690 0.1338
O ×8 at 0.9692 0.8625 0.9407
O ×8 at 0.0794 0.2242 0.3459
O ×8 at 0.3001 0.4545 0.0446
O ×8 at 0.8265 0.7624 0.4214
O ×8 at 0.9371 0.4918 0.3371
O ×8 at 0.2601 0.4531 0.3207
O ×8 at 0.9221 0.5690 0.0590
Volume 45.4 Å³ per formula unit, formation energy 15 kcal/mol

* * *

## Crystal structure

PtN2Cl6
Space group Fm-3m (No. 225), 36 atoms in the conventional cell
Cell: a = 9.321 Å
Pt ×4 at 0.5000 0.5000 0.5000; neighbours 6 Cl at 2.29 Å
N ×8 at 0.7500 0.7500 0.2500
Cl ×24 at 0.0000 0.0000 0.2545; neighbours 1 Pt at 2.29 Å
Volume 202.5 Å³ per formula unit, formation energy 221 kcal/mol
Same arrangement of atoms: TeN2Cl6, PtCl6O2, SbN2Br6, ReN2Br6